Relaxed crystal structure (calculated, machine-learned potential, ±3 kJ/mol per atom)

### Ca6As4PO35
Space group R3c (No. 161), 276 atoms in the conventional cell
Cell: a = 13.990 Å, c = 23.650 Å
Ca ×18 at 0.3520 0.9021 0.4866
Ca ×18 at 0.9557 0.1394 0.6623
As ×18 at 0.6920 0.9233 0.7165
As ×6 at 0.0000 0.0000 0.5362
P ×6 at 0.0000 0.0000 0.7478
O ×18 at 0.7799 0.0602 0.7079
O ×18 at 0.6850 0.8773 0.7828
O ×18 at 0.9042 0.5890 0.3670
O ×18 at 0.7233 0.8544 0.6702
O ×6 at 0.0000 0.0000 0.4679
O ×18 at 0.9582 0.0848 0.5683
O ×6 at 0.0000 0.0000 0.6818
O ×18 at 0.9796 0.0927 0.7662
O ×18 at 0.0384 0.7691 0.4995
O ×18 at 0.2221 0.7401 0.5578
O ×18 at 0.3238 0.9824 0.3989
O ×18 at 0.4542 0.8112 0.5543
O ×18 at 0.6919 0.6087 0.3843
Volume 668.1 Å³ per formula unit, formation energy -6135 kJ/mol